# Lowest-energy products of mixtures of solids, 0 K (computed, machine-learned potential)

TcF4 + SiF4: no products of lower energy found
TlF + MoF6: no products of lower energy found
InF3 + AsF3: no products of lower energy found
La2Se3 + PdSe: no products of lower energy found
Yb2Se3 + Y2Se3: no products of lower energy found
NbCl5 + BCl3: no products of lower energy found

---

# Polymorphs of TcF6 (±5 kJ/mol)

1) Pnma, 94.8 Å³ per formula unit, energy above the lowest 0.0 kJ/mol; a = 9.228 Å, b = 8.435 Å, c = 4.872 Å
   Tc (0.629, 0.250, 0.085): 6 F at 1.81 Å
   F (0.511, 0.250, 0.785): 1 Tc at 1.82 Å
   F (0.745, 0.250, 0.387): 1 Tc at 1.82 Å
   F (0.517, 0.098, 0.242): 1 Tc at 1.81 Å
   F (0.741, 0.098, 0.930): 1 Tc at 1.81 Å
2) Im-3m, 122.5 Å³ per formula unit, energy above the lowest 22.7 kJ/mol; a = 6.258 Å
   Tc (0.000, 0.000, 0.000): 6 F at 1.81 Å
   F (0.790, 0.500, 0.500): 1 Tc at 1.81 Å